# Relaxed crystal structure (calculated, from a machine-learned potential, ±0.07 eV per atom)

UH14Se2O10
Space group P1 (No. 1), 108 atoms in the conventional cell
Cell: a = 9.823 Å, b = 9.918 Å, c = 13.276 Å, α = 89.96 °, β = 76.53 °, γ = 89.96 °
U: neighbours 7 O at 1.78–2.58 Å
H: neighbours 0 to 1 O at 0.97–0.99 Å, 0 to 1 H at 0.74 Å
Se: neighbours 3 to 4 O at 1.61–1.76 Å
O: neighbours 0 to 1 H at 0.97–0.99 Å, 0 to 1 Se at 1.61–1.76 Å, 0 to 1 U at 1.78–2.58 Å
Volume 314.4 Å³ per formula unit, formation energy -24.37 eV per formula unit